Relaxed crystal structure (calculated, ±0.05 eV per atom)

HgIn2Bi
Space group P1 (No. 1), 4 atoms in the conventional cell
Cell: a = 4.240 Å, b = 4.364 Å, c = 6.380 Å, α = 109.86 °, β = 99.06 °, γ = 92.56 °
In ×1 at 0.1078 0.6932 0.5593; neighbours 2 Hg at 3.00–3.39 Å, 4 Bi at 3.07–3.27 Å, 1 In at 3.18 Å
In ×1 at 0.6252 0.8060 0.1628; neighbours 4 Hg at 2.93–3.35 Å, 2 Bi at 3.15–3.26 Å, 1 In at 3.18 Å
Hg ×1 at 0.1376 0.2323 0.0917; neighbours 6 In at 2.93–3.39 Å, 1 Bi at 3.15 Å
Bi ×1 at 0.6294 0.2685 0.6863; neighbours 6 In at 3.07–3.27 Å, 1 Hg at 3.15 Å
Volume 109.0 Å³ per formula unit, formation energy 0.01 eV per formula unit